## Crystal structures (computed, ±1.2 kcal/mol per atom)

### Ba3Bi2RuO9
Space group P-1 (No. 2), 30 atoms in the conventional cell
Cell: a = 5.988 Å, b = 8.550 Å, c = 10.402 Å, α = 114.15 °, β = 106.05 °, γ = 90.70 °
Ba ×2 at 0.8328 0.0696 0.1586
Ba ×2 at 0.4930 0.7618 0.4937
Ba ×2 at 0.1664 0.4193 0.8452
Bi ×2 at 0.6562 0.6734 0.8293
Bi ×1 at 0.0000 0.0000 0.5000
Bi ×1 at 0.0000 0.5000 0.5000
Ru ×2 at 0.6647 0.1651 0.8332
O ×2 at 0.7155 0.3886 0.3039
O ×2 at 0.3700 0.0697 0.6647
O ×2 at 0.0448 0.7496 0.0030
O ×2 at 0.9917 0.2764 0.5320
O ×2 at 0.6537 0.9395 0.8536
O ×2 at 0.3241 0.6193 0.1837
O ×2 at 0.7726 0.5916 0.6254
O ×2 at 0.4773 0.2521 0.9684
O ×2 at 0.1591 0.9326 0.3097
Volume 231.1 Å³ per formula unit, formation energy -687 kcal/mol

### RbTi3NbO9
Space group Pmn2_1 (No. 31), 28 atoms in the conventional cell
Cell: a = 3.796 Å, b = 6.366 Å, c = 14.889 Å
Rb ×2 at 0.0000 0.2107 0.2473
Ti ×2 at 0.5000 0.3008 0.4644
Ti ×2 at 0.5000 0.3089 0.0433
Ti ×2 at 0.5000 0.7521 0.1232
Nb ×2 at 0.5000 0.7499 0.3686
O ×2 at 0.5000 0.6554 0.9912
O ×2 at 0.5000 0.6466 0.5095
O ×2 at 0.5000 0.0554 0.4124
O ×2 at 0.5000 0.0626 0.0914
O ×2 at 0.5000 0.8298 0.2490
O ×2 at 0.5000 0.4570 0.3532
O ×2 at 0.5000 0.4685 0.1478
O ×2 at 0.5000 0.2409 0.9024
O ×2 at 0.5000 0.2361 0.5964
Volume 179.9 Å³ per formula unit, formation energy -998 kcal/mol

### UPSe
Space group P4/nmm (No. 129), 6 atoms in the conventional cell, origin choice 2
Cell: a = 3.882 Å, c = 8.313 Å
U ×2 at 0.2500 0.2500 0.7429
P ×2 at 0.7500 0.2500 0.0000
Se ×2 at 0.7500 0.7500 0.6292
Volume 62.6 Å³ per formula unit, formation energy -92 kcal/mol
Same arrangement of atoms: UPS

### Zr3TiZn8
Space group R3m (No. 160), 36 atoms in the conventional cell
Cell: a = 5.167 Å, c = 25.311 Å
Zr ×3 at 0.3333 0.6667 0.0423
Zr ×3 at 0.6667 0.3333 0.3314
Zr ×3 at 0.3333 0.6667 0.1684
Ti ×3 at 0.6667 0.3333 0.2076
Zn ×9 at 0.6665 0.8333 0.2703
Zn ×9 at 0.3340 0.1670 0.1048
Zn ×3 at 0.0000 0.0000 0.1876
Zn ×3 at 0.6667 0.3333 0.0208
Volume 195.0 Å³ per formula unit, formation energy -72 kcal/mol
Same arrangement of atoms: TbDy3Fe8, TbHo3Fe8, Nb3Cr8Al, Dy3TmMn8